## Bond lengths by coordination number (calculated, from a machine-learned potential)

| bond | neighbours | average length, median (Å) | average length, middle 80% (Å) | crystals | example |
| --- | --- | --- | --- | --- | --- |
| Ge(II)–N | 3 | 2.03 | 1.97–2.13 | 7 | CaGe2N2 |
| Sn(II)–N | 3 | 2.19 | 2.17–2.26 | 11 | Ga3Sn3N5 |
| Pb(II)–N | 3 | 2.34 | 2.30–2.38 | 18 | Pb7ZrN6 |

Ce–F: neighbours 6; average length, median 2.27 Å; average length, middle 80% 2.26–2.28 Å; crystals 13; example Cs2LiCeF6. Pr–F: neighbours 6; average length, median 2.25 Å; average length, middle 80% 2.24–2.27 Å; crystals 16; example Cs3PrF6. Nd–F: neighbours 6; average length, median 2.24 Å; average length, middle 80% 2.23–2.26 Å; crystals 15; example Cs2NaNdF6. Sm–F: neighbours 6; average length, median 2.23 Å; average length, middle 80% 2.21–2.45 Å; crystals 8; example Rb3SmF6. Eu–F: neighbours 6; average length, median 2.22 Å; average length, middle 80% 2.20–2.50 Å; crystals 7; example K3EuF6. Tb–F: neighbours 6; average length, median 2.19 Å; average length, middle 80% 2.08–2.30 Å; crystals 7; example K3TbF6. Dy–F: neighbours 6; average length, median 2.18 Å; average length, middle 80% 2.16–2.34 Å; crystals 5; example LiDyF2. Ho–F: neighbours 6; average length, median 2.16 Å; average length, middle 80% 2.15–2.17 Å; crystals 4; example Rb2NaHoF6. Er–F: neighbours 6; average length, median 2.16 Å; average length, middle 80% 2.14–2.42 Å; crystals 7; example BeErNF6. Tm–F: neighbours 6; average length, median 2.15 Å; average length, middle 80% 2.13–2.41 Å; crystals 5; example Rb3TmF6. Yb–F: neighbours 6; average length, median 2.20 Å; average length, middle 80% 2.11–2.32 Å; crystals 6; example YbF2.

bond  neighbours  average length, median (Å)  average length, middle 80% (Å)  crystals  example
La–F  8           2.41                        2.40–2.53                       8         LaF2
Ce–F  8           2.38                        2.24–2.40                       6         KCeF4
Pr–F  8           2.36                        2.35–2.48                       10        Ca9PrF20
Nd–F  8           2.36                        2.34–2.36                       6         NdZr2F11
Sm–F  8           2.32                        2.31–2.51                       7         RbSm3F10
Eu–F  8           2.31                        2.30–2.51                       9         EuF2
Gd–F  8           2.29                        2.28–2.31                       9         RbGd3F10
Tb–F  8           2.18                        2.17–2.30                       21        CsTbF5
Dy–F  8           2.27                        2.27–2.32                       7         DyHfF7
Ho–F  8           2.27                        2.26–2.31                       10        NaHoF4
Er–F  8           2.26                        2.25–2.28                       20        ErHfF7
Tm–F  8           2.24                        2.22–2.29                       7         KLiTmF5
Yb–F  8           2.24                        2.23–2.25                       5         KYb3F10
Lu–F  8           2.22                        2.20–2.26                       17        BaCaLu2F10

Ce(III)–F: neighbours 6; average length, median 2.27 Å; average length, middle 80% 2.26–2.28 Å; crystals 11; example Rb2LiCeF6. Pr(III)–F: neighbours 6; average length, median 2.26 Å; average length, middle 80% 2.25–2.27 Å; crystals 13; example Cs2NaPrF6. Nd(III)–F: neighbours 6; average length, median 2.24 Å; average length, middle 80% 2.23–2.26 Å; crystals 13; example K2LiNdF6. Sm(III)–F: neighbours 6; average length, median 2.22 Å; average length, middle 80% 2.21–2.23 Å; crystals 6; example Rb3SmF6. Eu(III)–F: neighbours 6; average length, median 2.21 Å; average length, middle 80% 2.20–2.23 Å; crystals 5; example K3EuF6. Tb(III)–F: neighbours 6; average length, median 2.19 Å; average length, middle 80% 2.18–2.20 Å; crystals 5; example Cs3TbF6. Ho(III)–F: neighbours 6; average length, median 2.16 Å; average length, middle 80% 2.15–2.17 Å; crystals 4; example Rb2NaHoF6. Er(III)–F: neighbours 6; average length, median 2.16 Å; average length, middle 80% 2.14–2.16 Å; crystals 5; example K3ErF6.